Relaxed crystal structures (computed, from a machine-learned potential, ±1.2 kcal/mol per atom)

GdDyZn2
Space group Fm-3m (No. 225), 16 atoms in the conventional cell
Cell: a = 7.120 Å
Gd ×4 at 0.5000 0.5000 0.0000; neighbours 8 Zn at 3.08 Å, 6 Dy at 3.56 Å
Dy ×4 at 0.0000 0.0000 0.5000; neighbours 8 Zn at 3.08 Å, 6 Gd at 3.56 Å
Zn ×8 at 0.2500 0.7500 0.7500; neighbours 4 Dy at 3.08 Å, 4 Gd at 3.08 Å
Volume 90.3 Å³ per formula unit, formation energy -33 kcal/mol
Same arrangement of atoms: YbDyCd2, BaHg2Bi, ScTiZn2, YbCeCd2

Na30Mg16Nb8Si15S21O144
Space group P1 (No. 1), 234 atoms in the conventional cell
Cell: a = 8.730 Å, b = 15.210 Å, c = 22.164 Å, α = 89.88 °, β = 89.81 °, γ = 89.94 °
Na: neighbours 5 to 8 O at 2.20–3.04 Å
Mg: neighbours 5 to 6 O at 1.92–2.51 Å
Nb: neighbours 6 O at 1.82–2.26 Å
Si: neighbours 4 O at 1.55–1.72 Å
S: neighbours 4 O at 1.44–1.54 Å
O: neighbours 0 to 1 Si at 1.55–1.72 Å, 0 to 1 Mg at 1.92–2.51 Å, 0 to 4 Na at 2.20–3.04 Å, 0 to 1 Nb at 1.82–2.26 Å, 0 to 1 S at 1.44–1.54 Å
Volume 2942.9 Å³ per formula unit, formation energy -13012 kcal/mol

KIrO3
Space group Pn-3 (No. 201), 60 atoms in the conventional cell, origin choice 2
Cell: a = 9.412 Å
K ×8 at 0.0963 0.0963 0.0963; neighbours 9 O at 2.65–3.26 Å
K ×4 at 0.0000 0.0000 0.5000; neighbours 12 O at 2.59–3.49 Å
Ir ×12 at 0.7500 0.0926 0.2500; neighbours 6 O at 1.93–1.98 Å
O ×24 at 0.7462 0.4052 0.0454; neighbours 2 Ir at 1.93–1.95 Å, 3 K at 2.59–3.26 Å
O ×12 at 0.8892 0.2500 0.2500; neighbours 2 Ir at 1.98 Å, 4 K at 2.83–3.49 Å
Volume 69.5 Å³ per formula unit, formation energy -130 kcal/mol
Same arrangement of atoms: KSbO3

Ca3Rh4Ge13
Space group Pm-3n (No. 223), 40 atoms in the conventional cell
Cell: a = 8.965 Å
Ca ×6 at 0.5000 0.0000 0.2500; neighbours 12 Ge at 3.16–3.22 Å, 4 Rh at 3.17 Å
Ge ×2 at 0.0000 0.0000 0.0000
Ge ×24 at 0.2982 0.8554 0.0000; neighbours 2 Rh at 2.47 Å, 1 Ge at 2.59 Å, 3 Ca at 3.16–3.22 Å
Rh ×8 at 0.2500 0.7500 0.2500; neighbours 6 Ge at 2.47 Å, 3 Ca at 3.17 Å
Volume 360.3 Å³ per formula unit, formation energy -207 kcal/mol

CaSiO3
Space group Im-3 (No. 204), 40 atoms in the conventional cell
Cell: a = 7.115 Å
Ca ×6 at 0.5000 0.0000 0.5000; neighbours 12 O at 2.46–2.57 Å
Ca ×2 at 0.0000 0.0000 0.0000; neighbours 12 O at 2.52 Å
Si ×8 at 0.2500 0.7500 0.2500; neighbours 6 O at 1.78 Å
O ×24 at 0.5000 0.7556 0.2557; neighbours 2 Si at 1.78 Å, 4 Ca at 2.46–2.57 Å
Volume 45.0 Å³ per formula unit, formation energy -371 kcal/mol

V5BGe3
Space group P6_3/mcm (No. 193), 18 atoms in the conventional cell
Cell: a = 7.317 Å, c = 4.939 Å
V ×4 at 0.3333 0.6667 0.5000; neighbours 8 V at 2.47–3.08 Å, 6 Ge at 2.56 Å
V ×6 at 0.7562 0.0000 0.2500; neighbours 2 B at 2.17 Å, 5 Ge at 2.55–2.72 Å, 10 V at 3.05–3.09 Å
Ge ×6 at 0.3993 0.0000 0.2500; neighbours 9 V at 2.55–2.72 Å, 2 Ge at 2.88 Å
B ×2 at 0.0000 0.0000 0.5000; neighbours 6 V at 2.17 Å
Volume 114.5 Å³ per formula unit, formation energy -101 kcal/mol